Polymorphs of SrH4O6 (computed, ±1.7 kcal/mol)

a) Cc, 103.8 Å³ per formula unit, energy above the lowest 25.5 kcal/mol
   Sr: 11 O at 2.47–3.34 Å
   H: 1 O at 0.97–1.01 Å
   O: 0 to 2 H at 0.97–1.01 Å, 1 to 3 Sr at 2.47–3.34 Å, 0 to 2 O at 1.42–1.50 Å
b) Cc, 115.3 Å³ per formula unit, energy above the lowest 0.0 kcal/mol
   Sr: 10 O at 2.57–2.80 Å
   H: 1 O at 0.97–0.99 Å
   O: 0 to 2 H at 0.97–0.99 Å, 1 to 2 Sr at 2.57–2.80 Å, 0 to 1 O at 1.33 Å
c) C2/c, 97.1 Å³ per formula unit, energy above the lowest 12.5 kcal/mol
   Sr: 12 O at 2.52–3.22 Å
   H: 1 O at 1.04–1.06 Å
   O: 0 to 1 H at 1.04–1.06 Å, 1 O at 1.47 Å, 2 Sr at 2.52–3.22 Å
d) C2/c, 99.1 Å³ per formula unit, energy above the lowest 11.2 kcal/mol
   Sr: 12 O at 2.55–3.29 Å
   H: 1 O at 1.01–1.04 Å
   O: 0 to 1 H at 1.01–1.04 Å, 1 O at 1.46–1.49 Å, 2 Sr at 2.55–3.29 Å
e) Cc, 103.7 Å³ per formula unit, energy above the lowest 22.7 kcal/mol
   Sr: 11 O at 2.51–2.86 Å
   H: 1 O at 1.01–1.07 Å
   O: 0 to 1 H at 1.01–1.07 Å, 1 O at 1.44–1.51 Å, 1 to 2 Sr at 2.51–2.86 Å


Crystal structure (±0.03 eV/atom)

K4SrSi3O9
Space group Ama2 (No. 40), 68 atoms in the conventional cell
Cell: a = 10.943 Å, b = 7.910 Å, c = 11.858 Å
K ×4 at 0.2500 0.5538 0.7878; neighbours 10 O at 2.79–3.16 Å
K ×4 at 0.0000 0.5000 0.4456; neighbours 6 O at 2.56–2.91 Å
K ×4 at 0.0000 0.5000 0.0005; neighbours 9 O at 2.81–3.37 Å
K ×4 at 0.2500 0.2236 0.9952; neighbours 6 O at 2.69–2.87 Å
Sr ×4 at 0.2500 0.4898 0.2346; neighbours 6 O at 2.37–2.57 Å
Si ×8 at 0.9692 0.6941 0.7145; neighbours 4 O at 1.59–1.67 Å
Si ×4 at 0.7500 0.2233 0.0360; neighbours 4 O at 1.59–1.66 Å
O ×8 at 0.1287 0.8396 0.1088; neighbours 2 Si at 1.66 Å, 3 K at 2.71–3.29 Å
O ×8 at 0.3975 0.2123 0.8133; neighbours 1 Si at 1.59 Å, 4 K at 2.56–3.37 Å, 1 Sr at 2.56 Å
O ×8 at 0.9091 0.7206 0.1664; neighbours 1 Si at 1.60 Å, 1 Sr at 2.54 Å, 3 K at 2.71–2.88 Å
O ×4 at 0.0000 0.5000 0.7615; neighbours 2 Si at 1.67 Å, 3 K at 2.79–2.83 Å
O ×4 at 0.2500 0.5746 0.0257; neighbours 1 Si at 1.60 Å, 1 Sr at 2.57 Å, 4 K at 2.80–2.83 Å
O ×4 at 0.7500 0.1210 0.9207; neighbours 1 Si at 1.59 Å, 1 Sr at 2.37 Å, 4 K at 2.87–3.02 Å
Volume 256.6 Å³ per formula unit, formation energy -2.891 eV/atom


Polymorphs of KSrVO4 (±5 kJ/mol)

a) P2_12_12_1, 106.5 Å³ per formula unit, relative energy 0.0 kJ/mol; a = 5.801 Å, b = 7.419 Å, c = 9.899 Å
   K (0.984, 0.093, 0.578): 10 O at 2.58–3.38 Å
   Sr (0.479, 0.249, 0.802): 8 O at 2.50–2.73 Å
   V (0.985, 0.525, 0.584): 4 O at 1.70–1.72 Å
   O (0.007, 0.929, 0.074): 1 V at 1.72 Å, 2 Sr at 2.62–2.69 Å, 3 K at 2.85–2.96 Å
   O (0.744, 0.557, 0.173): 1 V at 1.71 Å, 2 Sr at 2.50–2.66 Å, 3 K at 2.95–3.10 Å
   O (0.568, 0.252, 0.063): 1 V at 1.70 Å, 1 K at 2.58 Å, 2 Sr at 2.64–2.73 Å
   O (0.261, 0.516, 0.169): 1 V at 1.72 Å, 2 Sr at 2.58 Å, 3 K at 2.89–3.38 Å
b) Pnma, 106.5 Å³ per formula unit, relative energy 2.1 kJ/mol; a = 7.414 Å, b = 5.784 Å, c = 9.930 Å
   K (0.652, 0.750, 0.921): 10 O at 2.56–3.18 Å
   Sr (0.499, 0.750, 0.302): 9 O at 2.53–3.18 Å
   V (0.224, 0.750, 0.917): 4 O at 1.69–1.72 Å
   O (0.712, 0.494, 0.169): 1 V at 1.72 Å, 2 Sr at 2.53–2.61 Å, 3 K at 2.91–3.18 Å
   O (0.318, 0.750, 0.075): 1 V at 1.72 Å, 2 Sr at 2.62–2.66 Å, 3 K at 2.90 Å
   O (0.003, 0.250, 0.064): 1 V at 1.69 Å, 1 K at 2.56 Å, 3 Sr at 2.61–3.18 Å


Polymorphs of K3Sr (±7 meV/atom)

A) I4/mmm, 265.2 Å³ per formula unit, energy above the lowest 0 meV/atom; a = 6.369 Å, c = 13.077 Å
   K (0.500, 0.000, 0.750): 8 K at 4.50–4.56 Å, 4 Sr at 4.56 Å
   K (0.000, 0.000, 0.500): 4 Sr at 4.50 Å, 8 K at 4.56 Å
   Sr (0.500, 0.500, 0.500): 12 K at 4.50–4.56 Å

B) P6_3/mmc, 264.8 Å³ per formula unit, energy above the lowest 1 meV/atom; a = 9.080 Å, c = 7.419 Å
   K (0.337, 0.169, 0.750): 8 K at 4.49–4.59 Å, 4 Sr at 4.52–4.54 Å
   Sr (0.667, 0.333, 0.250): 12 K at 4.52–4.54 Å

C) Fm-3m, 263.3 Å³ per formula unit, energy above the lowest 5 meV/atom; a = 10.175 Å
   K (0.250, 0.250, 0.250): 4 Sr at 4.41 Å, 4 K at 4.41 Å
   K (0.500, 0.000, 0.000): 8 K at 4.41 Å
   Sr (0.500, 0.500, 0.000): 8 K at 4.41 Å